Crystal structures (computed, from a machine-learned potential, ±0.05 eV per atom)

MgP3NO9
Space group P2_1/c (No. 14), 56 atoms in the conventional cell
Cell: a = 7.374 Å, b = 9.396 Å, c = 13.933 Å, β = 119.35 °
Mg ×4; neighbours 6 O at 2.00–2.18 Å
P ×4; neighbours 4 O at 1.47–1.65 Å
P ×4; neighbours 4 O at 1.50–1.55 Å
P ×4; neighbours 4 O at 1.46–1.65 Å
N ×4
O ×4; neighbours 2 P at 1.59 Å
O ×4; neighbours 2 P at 1.55–1.65 Å
O ×4; neighbours 2 P at 1.54–1.65 Å
O ×4; neighbours 1 P at 1.47 Å, 1 Mg at 2.00 Å
O ×4; neighbours 1 P at 1.51 Å, 1 Mg at 2.18 Å
O ×4; neighbours 1 P at 1.47 Å, 1 Mg at 2.00 Å
O ×4; neighbours 1 P at 1.50 Å, 1 Mg at 2.18 Å
O ×4; neighbours 1 P at 1.47 Å, 1 Mg at 2.01 Å
O ×4; neighbours 1 P at 1.46 Å, 1 Mg at 2.00 Å
Volume 210.4 Å³ per formula unit, formation energy -25.80 eV per formula unit

DyErMn4
Space group F-43m (No. 216), 24 atoms in the conventional cell
Cell: a = 7.580 Å
Dy ×4; neighbours 12 Mn at 3.14 Å, 4 Er at 3.28 Å
Er ×4; neighbours 12 Mn at 3.14 Å, 4 Dy at 3.28 Å
Mn ×16; neighbours 6 Mn at 2.67 Å, 3 Er at 3.14 Å, 3 Dy at 3.14 Å
Volume 108.9 Å³ per formula unit, formation energy -0.18 eV per formula unit

BaMg14W
Space group Amm2 (No. 38), 32 atoms in the conventional cell
Cell: a = 10.497 Å, b = 6.304 Å, c = 11.400 Å
Ba ×2; neighbours 14 Mg at 3.18–4.14 Å, 2 W at 3.21 Å
Mg ×2; neighbours 12 Mg at 3.05–3.35 Å
Mg ×2; neighbours 12 Mg at 3.15–3.37 Å
Mg ×4; neighbours 2 W at 2.87–3.67 Å, 6 Mg at 3.05–3.23 Å, 2 Ba at 3.18–3.34 Å
Mg ×4; neighbours 12 Mg at 2.99–3.48 Å
Mg ×8; neighbours 10 Mg at 3.03–3.42 Å, 1 W at 3.13 Å, 1 Ba at 3.39 Å
Mg ×4; neighbours 9 Mg at 2.99–3.37 Å, 1 Ba at 3.30 Å
Mg ×4; neighbours 1 W at 3.01 Å, 11 Mg at 3.11–3.48 Å, 2 Ba at 4.14 Å
W ×2; neighbours 10 Mg at 2.87–3.67 Å, 2 Ba at 3.21 Å
Volume 377.2 Å³ per formula unit, formation energy 3.97 eV per formula unit

PdP2O6
Space group Pmna (No. 53), 18 atoms in the conventional cell
Cell: a = 12.470 Å, b = 4.544 Å, c = 4.211 Å
P ×4; neighbours 4 O at 1.49–1.59 Å
Pd ×2; neighbours 4 O at 1.99 Å
O ×4; neighbours 2 P at 1.59 Å
O ×8; neighbours 1 P at 1.49 Å, 1 Pd at 1.99 Å
Volume 119.3 Å³ per formula unit, formation energy -17.85 eV per formula unit